# Crystal structures (computed, ±0.04 eV per atom)

### K6Cu12U2S15
Space group Ia-3d (No. 230), 280 atoms in the conventional cell
Cell: a = 18.581 Å
K ×48 at 0.6250 0.2821 0.5321; neighbours 8 S at 3.24–3.78 Å
U ×16 at 0.2500 0.7500 0.7500; neighbours 6 S at 2.61 Å
Cu ×96 at 0.6744 0.1073 0.2570; neighbours 3 S at 2.20–2.24 Å
S ×96 at 0.2063 0.2881 0.1220; neighbours 2 Cu at 2.24 Å, 1 U at 2.61 Å, 3 K at 3.24–3.55 Å
S ×24 at 0.5000 0.2500 0.8750; neighbours 4 Cu at 2.20 Å, 4 K at 3.78 Å
Volume 801.9 Å³ per formula unit, formation energy -33.77 eV per formula unit
Same arrangement of atoms: Cs6Cu12U2S15, Rb6Cu12U2S15

### K2Cu3US5
Space group Cmcm (No. 63), 44 atoms in the conventional cell
Cell: a = 3.920 Å, b = 13.777 Å, c = 17.460 Å
K ×8 at 0.5000 0.2368 0.1341; neighbours 7 S at 3.18–3.27 Å
U ×4 at 0.5000 0.5000 0.0000; neighbours 6 S at 2.60–2.68 Å
Cu ×4 at 0.0000 0.0539 0.7500; neighbours 4 S at 2.35–2.41 Å
Cu ×8 at 0.0000 0.4578 0.1445; neighbours 4 S at 2.32–2.38 Å
S ×8 at 0.5000 0.4444 0.8579; neighbours 3 Cu at 2.38–2.41 Å, 1 U at 2.60 Å, 2 K at 3.18 Å
S ×8 at 0.5000 0.1267 0.9704; neighbours 1 Cu at 2.32 Å, 2 U at 2.68 Å, 3 K at 3.24–3.27 Å
S ×4 at 0.0000 0.3518 0.2500; neighbours 4 Cu at 2.35 Å, 4 K at 3.23 Å
Volume 235.7 Å³ per formula unit, formation energy -12.80 eV per formula unit

### K2CuVS4
Space group Fddd (No. 70), 64 atoms in the conventional cell, origin choice 2
Cell: a = 5.399 Å, b = 12.743 Å, c = 22.288 Å
K ×16 at 0.3750 0.3750 0.5544; neighbours 8 S at 3.24–3.42 Å
V ×8 at 0.6250 0.6250 0.6250; neighbours 4 S at 2.17 Å
Cu ×8 at 0.8750 0.8750 0.8750; neighbours 4 S at 2.30 Å
S ×32 at 0.3953 0.7245 0.5691; neighbours 1 V at 2.17 Å, 1 Cu at 2.30 Å, 4 K at 3.24–3.42 Å
Volume 191.7 Å³ per formula unit, formation energy -8.98 eV per formula unit